Crystal structures (calculated, ±0.7 kcal/mol per atom)

Na6Si8O19
Space group P2_1/c (No. 14), 132 atoms in the conventional cell
Cell: a = 4.871 Å, b = 23.342 Å, c = 15.306 Å, β = 90.15 °
Na ×4 at 0.7605 0.7706 0.9927
Na ×4 at 0.2674 0.5178 0.9287
Na ×4 at 0.7619 0.9496 0.0268
Na ×4 at 0.7373 0.6004 0.8950
Na ×4 at 0.7646 0.3609 0.4574
Na ×4 at 0.7661 0.1799 0.5308
Si ×4 at 0.7978 0.7155 0.2481
Si ×4 at 0.6992 0.1943 0.1372
Si ×4 at 0.1958 0.6053 0.7661
Si ×4 at 0.3074 0.3655 0.9108
Si ×4 at 0.2938 0.5070 0.6426
Si ×4 at 0.8038 0.4340 0.6728
Si ×4 at 0.1930 0.9392 0.6206
Si ×4 at 0.3046 0.3411 0.3237
O ×4 at 0.7640 0.8266 0.5081
O ×4 at 0.2251 0.9285 0.7241
O ×4 at 0.6159 0.4868 0.6400
O ×4 at 0.7649 0.0425 0.9427
O ×4 at 0.6263 0.1462 0.7992
O ×4 at 0.7634 0.0388 0.7650
O ×4 at 0.2295 0.7774 0.9534
O ×4 at 0.7205 0.6631 0.1852
O ×4 at 0.7411 0.3904 0.1331
O ×4 at 0.1266 0.1223 0.7521
O ×4 at 0.8759 0.5758 0.0928
O ×4 at 0.2483 0.1450 0.9229
O ×4 at 0.8864 0.2880 0.7209
O ×4 at 0.1163 0.4471 0.6433
O ×4 at 0.7484 0.7265 0.6949
O ×4 at 0.7105 0.3755 0.6252
O ×4 at 0.3841 0.2882 0.6635
O ×4 at 0.3770 0.8883 0.5758
O ×4 at 0.7388 0.9992 0.4153
Volume 435.1 Å³ per formula unit, formation energy -2222 kcal/mol

Na4Sn2Si5O17
Space group C2 (No. 5), 112 atoms in the conventional cell
Cell: a = 20.774 Å, b = 5.209 Å, c = 13.703 Å, β = 110.62 °
Na ×4 at 0.7820 0.9866 0.5873
Na ×4 at 0.7193 0.5115 0.9167
Na ×4 at 0.5356 0.7617 0.6723
Na ×4 at 0.9657 0.7459 0.8266
Si ×4 at 0.8838 0.4991 0.5535
Si ×4 at 0.6162 0.0045 0.9472
Si ×2 at 0.0000 0.7511 0.5000
Si ×2 at 0.5000 0.7535 0.0000
Si ×4 at 0.8285 0.4853 0.7287
Si ×4 at 0.6718 0.0113 0.7737
Sn ×4 at 0.8409 0.9960 0.3873
Sn ×4 at 0.6580 0.5005 0.1092
O ×4 at 0.6113 0.0213 0.3249
O ×4 at 0.8890 0.4662 0.1747
O ×4 at 0.8297 0.6988 0.4788
O ×4 at 0.6702 0.8041 0.0221
O ×4 at 0.6378 0.7029 0.4758
O ×4 at 0.8639 0.8008 0.0274
O ×4 at 0.9424 0.9215 0.4174
O ×4 at 0.5571 0.5820 0.0833
O ×4 at 0.9629 0.5591 0.5600
O ×4 at 0.5369 0.9455 0.9400
O ×4 at 0.7585 0.5841 0.6399
O ×4 at 0.7419 0.9140 0.8622
O ×4 at 0.6436 0.8368 0.6709
O ×4 at 0.8581 0.6643 0.8297
O ×4 at 0.6797 0.6876 0.2464
O ×4 at 0.8222 0.8117 0.2507
O ×4 at 0.5639 0.5487 0.3260
Volume 346.9 Å³ per formula unit, formation energy -1641 kcal/mol

Na5SnTa3Si6O24
Space group P1 (No. 1), 117 atoms in the conventional cell
Cell: a = 8.876 Å, b = 8.884 Å, c = 22.036 Å, α = 89.44 °, β = 89.90 °, γ = 60.18 °
Na: neighbours 6 to 8 O at 2.30–3.05 Å
Ta: neighbours 6 O at 1.89–2.06 Å
Si: neighbours 4 O at 1.59–1.65 Å
Sn: neighbours 6 O at 1.95–2.10 Å
O: neighbours 1 Si at 1.59–1.65 Å, 0 to 1 Sn at 1.95–2.10 Å, 0 to 3 Na at 2.30–3.05 Å, 0 to 1 Ta at 1.89–2.06 Å
Volume 502.5 Å³ per formula unit, formation energy -2603 kcal/mol